Relaxed crystal structures (computed, machine-learned potential, ±0.03 eV per atom)

### Pr10S19
Space group P4_2/n (No. 86), 58 atoms in the conventional cell, origin choice 2
Cell: a = 8.901 Å, c = 15.992 Å
Pr ×4 at 0.7500 0.2500 0.8869
Pr ×8 at 0.3544 0.4440 0.8981
Pr ×8 at 0.3487 0.4594 0.3772
S ×4 at 0.2500 0.7500 0.9335
S ×8 at 0.9727 0.1982 0.7507
S ×8 at 0.8848 0.4210 0.7501
S ×8 at 0.8483 0.9509 0.9251
S ×2 at 0.2500 0.2500 0.2500
S ×8 at 0.1477 0.0531 0.5618
Volume 633.4 Å³ per formula unit, formation energy -62.17 eV per formula unit

---

### Pr2SiS5
Space group P2_1/c (No. 14), 32 atoms in the conventional cell
Cell: a = 8.597 Å, b = 8.098 Å, c = 12.038 Å, β = 92.03 °
Pr ×4 at 0.4897 0.0709 0.8378
Pr ×4 at 0.2548 0.0692 0.4956
Si ×4 at 0.9606 0.2972 0.2933
S ×4 at 0.4756 0.9079 0.6312
S ×4 at 0.0525 0.7122 0.0482
S ×4 at 0.2370 0.8398 0.3005
S ×4 at 0.3233 0.3945 0.5262
S ×4 at 0.1723 0.1490 0.7340
Volume 209.4 Å³ per formula unit, formation energy -12.95 eV per formula unit

---

### Pr4Si3S12
Space group R3c (No. 161), 114 atoms in the conventional cell
Cell: a = 19.003 Å, c = 7.905 Å
Pr ×6 at 0.6667 0.3333 0.8342
Pr ×18 at 0.9970 0.2281 0.2969
Si ×18 at 0.8001 0.9863 0.3469
S ×18 at 0.8454 0.2257 0.3352
S ×18 at 0.8747 0.9398 0.2505
S ×18 at 0.8832 0.0839 0.4985
S ×18 at 0.9354 0.3324 0.9874
Volume 412.0 Å³ per formula unit, formation energy -32.05 eV per formula unit

---

### SrPr2S4
Space group I-42d (No. 122), 28 atoms in the conventional cell
Cell: a = 8.623 Å, c = 8.595 Å
Sr ×4 at 0.0000 0.0000 0.0000
Pr ×8 at 0.7500 0.1279 0.3750
S ×16 at 0.6731 0.4242 0.1919
Volume 159.8 Å³ per formula unit, formation energy -17.12 eV per formula unit